## Relaxed crystal structures (calculated, ±0.05 eV per atom)

### Cu3P8Se6Br3
Space group Pnma (No. 62), 80 atoms in the conventional cell
Cell: a = 6.410 Å, b = 27.248 Å, c = 11.289 Å
Cu ×4; neighbours 2 P at 2.25 Å, 2 Br at 2.43 Å
Cu ×8; neighbours 2 P at 2.26–2.29 Å, 2 Br at 2.41–2.45 Å
P ×8; neighbours 3 Se at 2.24–2.25 Å, 1 Cu at 2.25 Å
P ×8; neighbours 2 P at 2.20–2.24 Å, 1 Se at 2.24 Å, 1 Cu at 2.26 Å
P ×8; neighbours 1 Se at 2.24 Å, 2 P at 2.24–2.26 Å
P ×8; neighbours 2 P at 2.20–2.26 Å, 1 Se at 2.22 Å, 1 Cu at 2.29 Å
Se ×8; neighbours 2 P at 2.22 Å
Se ×8; neighbours 2 P at 2.24 Å
Se ×8; neighbours 2 P at 2.24 Å
Br ×4; neighbours 2 Cu at 2.43 Å
Br ×8; neighbours 2 Cu at 2.41–2.45 Å
Volume 492.9 Å³ per formula unit, formation energy -4.64 eV per formula unit

---

### SrRh2Ga2
Space group Fddd (No. 70), 40 atoms in the conventional cell
Cell: a = 5.696 Å, b = 10.486 Å, c = 13.397 Å
Sr ×8; neighbours 8 Rh at 3.24–3.49 Å, 10 Ga at 3.34–3.71 Å, 4 Sr at 4.49 Å
Ga ×16; neighbours 4 Rh at 2.41–2.45 Å, 5 Sr at 3.34–3.71 Å
Rh ×16; neighbours 4 Ga at 2.41–2.45 Å, 3 Rh at 2.99–3.09 Å, 4 Sr at 3.24–3.49 Å
Volume 100.0 Å³ per formula unit, formation energy -3.46 eV per formula unit

---

### LaBi3O8
Space group P1 (No. 1), 12 atoms in the conventional cell
Cell: a = 3.998 Å, b = 6.590 Å, c = 6.692 Å, α = 69.76 °, β = 89.84 °, γ = 89.63 °
La ×1; neighbours 8 O at 2.34–2.88 Å
Bi ×1; neighbours 7 O at 2.10–2.40 Å
Bi ×1; neighbours 7 O at 2.17–2.81 Å
Bi ×1; neighbours 7 O at 2.08–2.39 Å
O ×1; neighbours 2 Bi at 2.08–2.35 Å, 2 La at 2.52–2.75 Å
O ×1; neighbours 3 Bi at 2.13–2.25 Å
O ×1; neighbours 2 Bi at 2.12–2.20 Å, 1 La at 2.38 Å
O ×1; neighbours 3 Bi at 2.10–2.66 Å, 1 La at 2.39 Å
O ×1; neighbours 3 Bi at 2.17–2.39 Å
O ×1; neighbours 2 Bi at 2.11–2.60 Å, 2 La at 2.34–2.45 Å
O ×1; neighbours 3 Bi at 2.12–2.81 Å, 1 La at 2.57 Å
O ×1; neighbours 3 Bi at 2.17–2.40 Å, 1 La at 2.88 Å
Volume 165.4 Å³ per formula unit, formation energy -18.00 eV per formula unit